Crystal structures of NaPO3 (computed, from a machine-learned potential, ±7 meV/atom)

a) P2_1/c, 63.7 Å³ per formula unit, energy above the lowest 9 meV/atom; a = 6.919 Å, b = 6.130 Å, c = 13.671 Å, β = 118.4 °
   Na: 6 to 7 O at 2.32–3.05 Å
   P: 4 O at 1.48–1.61 Å
   O: 1 to 2 P at 1.48–1.61 Å, 0 to 3 Na at 2.32–3.05 Å
b) Pnma, 65.8 Å³ per formula unit, energy above the lowest 5 meV/atom; a = 7.629 Å, b = 7.886 Å, c = 13.130 Å
   Na: 5 O at 2.24–2.49 Å
   P: 4 O at 1.47–1.61 Å
   O: 1 to 2 P at 1.47–1.61 Å, 0 to 3 Na at 2.24–2.49 Å
c) P-1, 62.1 Å³ per formula unit, energy above the lowest 0 meV/atom; a = 6.987 Å, b = 7.039 Å, c = 7.800 Å, α = 93.6 °, β = 103.1 °, γ = 90.1 °
   Na: 6 to 7 O at 2.25–3.01 Å
   P: 4 O at 1.48–1.61 Å
   O: 1 to 2 P at 1.48–1.61 Å, 1 to 3 Na at 2.25–3.01 Å